# Relaxed crystal structures (calculated, machine-learned potential, ±1.2 kcal/mol per atom)

### Tm3Ni13B2
Space group P6/mmm (No. 191), 18 atoms in the conventional cell
Cell: a = 4.893 Å, c = 10.850 Å
Tm ×1 at 0.0000 0.0000 0.0000; neighbours 6 B at 2.83 Å, 12 Ni at 2.85 Å, 2 Tm at 3.56 Å
Tm ×2 at 0.0000 0.0000 0.6717; neighbours 18 Ni at 2.83–3.23 Å, 2 Tm at 3.56–3.73 Å
Ni ×3 at 0.5000 0.5000 0.5000; neighbours 8 Ni at 2.42–2.45 Å, 4 Tm at 3.08 Å
Ni ×4 at 0.6667 0.3333 0.6811; neighbours 9 Ni at 2.42–2.83 Å, 3 Tm at 2.83 Å
Ni ×6 at 0.5000 0.5000 0.8661; neighbours 2 B at 2.03 Å, 7 Ni at 2.45–2.91 Å, 4 Tm at 2.85–3.23 Å
B ×2 at 0.6667 0.3333 0.0000; neighbours 6 Ni at 2.03 Å, 3 Tm at 2.83 Å
Volume 225.0 Å³ per formula unit, formation energy -174 kcal/mol

### TmNi4B
Space group P6/mmm (No. 191), 12 atoms in the conventional cell
Cell: a = 4.927 Å, c = 6.919 Å
Tm ×1 at 0.0000 0.0000 0.5000; neighbours 6 B at 2.84 Å, 12 Ni at 2.86 Å, 2 Tm at 3.46 Å
Tm ×1 at 0.0000 0.0000 0.0000; neighbours 18 Ni at 2.84–3.18 Å, 2 Tm at 3.46 Å
Ni ×6 at 0.0000 0.5000 0.2911; neighbours 2 B at 2.03 Å, 7 Ni at 2.46–2.89 Å, 4 Tm at 2.86–3.18 Å
Ni ×2 at 0.6667 0.3333 0.0000; neighbours 9 Ni at 2.47–2.84 Å, 3 Tm at 2.84 Å
B ×2 at 0.6667 0.3333 0.5000; neighbours 6 Ni at 2.03 Å, 3 Tm at 2.84 Å
Volume 72.7 Å³ per formula unit, formation energy -66 kcal/mol

### Tm3Ni7B2
Space group P6_3/mmc (No. 194), 24 atoms in the conventional cell
Cell: a = 5.016 Å, c = 14.226 Å
Tm ×4 at 0.6667 0.3333 0.0334; neighbours 12 Ni at 2.93–2.99 Å, 4 Tm at 3.05–3.08 Å
Tm ×2 at 0.6667 0.3333 0.2500; neighbours 6 B at 2.90 Å, 12 Ni at 2.90 Å, 2 Tm at 3.08 Å
Ni ×2 at 0.0000 0.0000 0.5000; neighbours 6 Ni at 2.55 Å, 6 Tm at 2.93 Å
Ni ×12 at 0.3315 0.1657 0.6481; neighbours 2 B at 2.04 Å, 6 Ni at 2.49–2.90 Å, 5 Tm at 2.90–2.99 Å
B ×2 at 0.6667 0.3333 0.7500; neighbours 6 Ni at 2.05 Å, 3 Tm at 2.90 Å
B ×2 at 0.0000 0.0000 0.7500; neighbours 6 Ni at 2.04 Å, 3 Tm at 2.90 Å
Volume 155.0 Å³ per formula unit, formation energy -142 kcal/mol

### TmNiB4
Space group Pbam (No. 55), 24 atoms in the conventional cell
Cell: a = 5.853 Å, b = 11.357 Å, c = 3.364 Å
Tm ×4 at 0.6276 0.3499 0.0000; neighbours 14 B at 2.55–2.69 Å, 4 Ni at 2.97–3.05 Å, 5 Tm at 3.36–3.72 Å
Ni ×4 at 0.6340 0.0882 0.0000; neighbours 10 B at 2.20–2.29 Å, 1 Ni at 2.54 Å, 4 Tm at 2.97–3.05 Å
B ×4 at 0.7855 0.1853 0.5000; neighbours 3 B at 1.79 Å, 2 Ni at 2.20 Å, 4 Tm at 2.65–2.68 Å
B ×4 at 0.8625 0.0325 0.5000; neighbours 3 B at 1.72–1.79 Å, 2 Ni at 2.24 Å, 4 Tm at 2.65–2.67 Å
B ×4 at 0.8868 0.4521 0.5000; neighbours 3 B at 1.71 Å, 4 Ni at 2.27–2.29 Å, 2 Tm at 2.55 Å
B ×4 at 0.9779 0.3079 0.5000; neighbours 3 B at 1.72–1.80 Å, 2 Ni at 2.25 Å, 4 Tm at 2.61–2.69 Å
Volume 55.9 Å³ per formula unit, formation energy -82 kcal/mol

* * *

# Relaxed crystal structures (±5 kJ/mol per atom)

### V2Ni21B6
Space group Fm-3m (No. 225), 116 atoms in the conventional cell
Cell: a = 10.396 Å
V ×8 at 0.7500 0.7500 0.7500; neighbours 16 Ni at 2.38–2.85 Å
Ni ×48 at 0.5000 0.6702 0.6702; neighbours 2 B at 2.05 Å, 10 Ni at 2.35–2.58 Å, 2 V at 2.85 Å
Ni ×32 at 0.8820 0.8820 0.8820; neighbours 3 B at 2.10 Å, 1 V at 2.38 Å, 9 Ni at 2.45–2.58 Å
Ni ×4 at 0.0000 0.0000 0.5000; neighbours 12 Ni at 2.50 Å
B ×24 at 0.7690 0.0000 0.0000; neighbours 8 Ni at 2.05–2.10 Å
Volume 280.9 Å³ per formula unit, formation energy -745 kJ/mol

---

### W3NiB3
Space group Cmcm (No. 63), 28 atoms in the conventional cell
Cell: a = 3.190 Å, b = 8.404 Å, c = 10.702 Å
Ni ×4 at 0.0000 0.0000 0.0000; neighbours 4 B at 2.08 Å, 8 W at 2.65–2.69 Å
B ×8 at 0.0000 0.4117 0.8960; neighbours 1 B at 1.86 Å, 2 Ni at 2.08 Å, 6 W at 2.32–2.52 Å
B ×4 at 0.0000 0.2907 0.7500; neighbours 2 B at 1.86 Å, 7 W at 2.30–2.46 Å
W ×8 at 0.5000 0.2115 0.8919; neighbours 6 B at 2.30–2.52 Å, 3 Ni at 2.65–2.69 Å, 8 W at 2.84–3.19 Å
W ×4 at 0.5000 0.4982 0.7500; neighbours 7 B at 2.35–2.46 Å, 2 Ni at 2.68 Å, 8 W at 2.84–3.19 Å
Volume 71.7 Å³ per formula unit, formation energy -280 kJ/mol

---

### YNi12B6
Space group Cmc2_1 (No. 36), 76 atoms in the conventional cell
Cell: a = 9.501 Å, b = 7.340 Å, c = 10.929 Å
Y ×4 at 0.5000 0.3337 0.4974; neighbours 6 B at 2.97–3.26 Å, 18 Ni at 3.01–3.37 Å
Ni ×4 at 0.5000 0.0649 0.9189; neighbours 3 B at 2.10–2.17 Å, 9 Ni at 2.47–2.57 Å, 1 Y at 3.05 Å
Ni ×4 at 0.5000 0.2812 0.0988; neighbours 3 B at 1.99–2.07 Å, 9 Ni at 2.48–2.60 Å, 1 Y at 3.04 Å
Ni ×8 at 0.3694 0.1750 0.7338; neighbours 4 B at 1.97–2.08 Å, 8 Ni at 2.46–2.62 Å, 1 Y at 3.09 Å
Ni ×8 at 0.1315 0.0131 0.7544; neighbours 3 B at 2.03–2.09 Å, 8 Ni at 2.43–2.65 Å, 2 Y at 3.14–3.34 Å
Ni ×8 at 0.6944 0.9638 0.5682; neighbours 4 B at 2.02–2.08 Å, 7 Ni at 2.46–2.65 Å, 2 Y at 3.15–3.37 Å
Ni ×8 at 0.3170 0.3144 0.9373; neighbours 4 B at 2.02–2.09 Å, 7 Ni at 2.46–2.53 Å, 2 Y at 3.18–3.27 Å
Ni ×8 at 0.6312 0.8428 0.7766; neighbours 3 B at 2.06–2.13 Å, 9 Ni at 2.43–2.62 Å, 1 Y at 3.01 Å
B ×4 at 0.5000 0.3365 0.8395; neighbours 7 Ni at 2.03–2.17 Å, 1 Y at 2.97 Å
B ×4 at 0.5000 0.9886 0.6543; neighbours 7 Ni at 2.04–2.12 Å, 1 Y at 3.06 Å
B ×8 at 0.2830 0.0442 0.8847; neighbours 7 Ni at 2.02–2.10 Å, 1 Y at 3.09 Å
B ×8 at 0.2071 0.1946 0.6221; neighbours 7 Ni at 1.97–2.13 Å, 1 Y at 3.26 Å
Volume 190.5 Å³ per formula unit, formation energy -684 kJ/mol

---

### Y3Ni19B10
Space group C2/m (No. 12), 64 atoms in the conventional cell
Cell: a = 13.119 Å, b = 8.699 Å, c = 5.756 Å, β = 91.34 °
Y ×2 at 0.0000 0.0000 0.0000; neighbours 14 Ni at 2.76–2.88 Å, 10 B at 3.29–3.36 Å
Y ×4 at 0.1254 0.5000 0.3839; neighbours 6 B at 2.77–2.90 Å, 15 Ni at 2.82–3.56 Å, 1 Y at 3.58 Å
Ni ×2 at 0.5000 0.5000 0.5000; neighbours 4 B at 2.26 Å, 8 Ni at 2.41–2.76 Å, 2 Y at 2.88 Å
Ni ×4 at 0.1235 0.5000 0.8743; neighbours 4 B at 2.05–2.11 Å, 7 Ni at 2.46–2.70 Å, 3 Y at 2.82–3.56 Å
Ni ×4 at 0.6625 0.5000 0.7029; neighbours 4 B at 2.09–2.30 Å, 8 Ni at 2.41–3.08 Å, 2 Y at 2.76–2.84 Å
Ni ×4 at 0.6823 0.5000 0.2714; neighbours 4 B at 2.03–2.12 Å, 7 Ni at 2.43–2.76 Å, 2 Y at 2.83–3.17 Å
Ni ×8 at 0.2187 0.2641 0.6979; neighbours 4 B at 2.13–2.33 Å, 7 Ni at 2.39–2.62 Å, 2 Y at 2.98–3.12 Å
Ni ×8 at 0.8725 0.2493 0.9276; neighbours 4 B at 2.09–2.14 Å, 7 Ni at 2.39–3.08 Å, 2 Y at 2.76–2.82 Å
Ni ×8 at 0.0301 0.7407 0.6987; neighbours 3 B at 2.06–2.16 Å, 7 Ni at 2.40–2.85 Å, 3 Y at 2.88–3.06 Å
B ×4 at 0.0000 0.3859 0.0000; neighbours 1 B at 1.99 Å, 6 Ni at 2.05–2.10 Å, 3 Y at 2.90–3.36 Å
B ×8 at 0.2546 0.3965 0.0254; neighbours 1 B at 1.80 Å, 7 Ni at 2.09–2.25 Å, 2 Y at 2.85–3.35 Å
B ×8 at 0.1175 0.8170 0.4298; neighbours 8 Ni at 2.03–2.33 Å, 2 Y at 2.77–3.29 Å
Volume 328.3 Å³ per formula unit, formation energy -1298 kJ/mol